# Crystal structures (computed, machine-learned potential, ±0.05 eV per atom)

LiMg14Fe
Space group P-6m2 (No. 187), 16 atoms in the conventional cell
Cell: a = 6.282 Å, c = 10.043 Å
Li ×1 at 0.6667 0.3333 0.5000; neighbours 12 Mg at 3.13 Å
Mg ×3 at 0.6642 0.8321 0.0000; neighbours 10 Mg at 3.05–3.16 Å, 2 Fe at 3.14 Å
Mg ×3 at 0.6698 0.8349 0.5000; neighbours 10 Mg at 3.08–3.17 Å, 2 Li at 3.14 Å
Mg ×6 at 0.8285 0.1715 0.2420; neighbours 1 Fe at 3.00 Å, 10 Mg at 3.05–3.23 Å, 1 Li at 3.13 Å
Mg ×2 at 0.3333 0.6667 0.2528; neighbours 12 Mg at 3.08–3.14 Å
Fe ×1 at 0.6667 0.3333 0.0000; neighbours 12 Mg at 3.00–3.14 Å
Volume 343.3 Å³ per formula unit, formation energy 1.03 eV per formula unit

Li2Mg2MnFeP4O16
Space group P1 (No. 1), 26 atoms in the conventional cell
Cell: a = 4.736 Å, b = 5.847 Å, c = 9.914 Å, α = 90.15 °, β = 90.67 °, γ = 90.48 °
Li ×1 at 0.0022 0.5400 0.9948; neighbours 6 O at 2.00–2.41 Å
Li ×1 at 0.4891 0.9590 0.4937; neighbours 6 O at 1.98–2.40 Å
Mg ×1 at 0.0286 0.7475 0.2786; neighbours 6 O at 2.01–2.18 Å
Mg ×1 at 0.4733 0.7497 0.7767; neighbours 6 O at 1.98–2.17 Å
Mn ×1 at 0.5514 0.2503 0.2192; neighbours 6 O at 1.89–2.28 Å
Fe ×1 at 0.9707 0.2483 0.7240; neighbours 6 O at 1.94–2.14 Å
P ×1 at 0.0917 0.2493 0.4009; neighbours 4 O at 1.53–1.55 Å
P ×1 at 0.4143 0.2501 0.9059; neighbours 4 O at 1.52–1.56 Å
P ×1 at 0.5754 0.7522 0.0952; neighbours 4 O at 1.50–1.58 Å
P ×1 at 0.9194 0.7485 0.5960; neighbours 4 O at 1.51–1.59 Å
O ×1 at 0.1619 0.2516 0.5518; neighbours 1 P at 1.53 Å, 1 Fe at 1.94 Å, 1 Li at 2.39 Å
O ×1 at 0.2370 0.0373 0.3397; neighbours 1 P at 1.55 Å, 1 Li at 1.98 Å, 1 Mg at 2.04 Å, 1 Mn at 2.28 Å
O ×1 at 0.2283 0.4481 0.3252; neighbours 1 P at 1.53 Å, 1 Mg at 2.05 Å, 1 Mn at 2.20 Å
O ×1 at 0.2362 0.7615 0.6086; neighbours 1 P at 1.51 Å, 1 Mg at 2.00 Å, 1 Li at 2.02 Å
O ×1 at 0.2597 0.7391 0.1070; neighbours 1 P at 1.50 Å, 1 Li at 2.00 Å, 1 Mg at 2.03 Å
O ×1 at 0.2715 0.0519 0.8279; neighbours 1 P at 1.54 Å, 1 Mg at 2.08 Å, 1 Fe at 2.10 Å
O ×1 at 0.2578 0.4569 0.8403; neighbours 1 P at 1.56 Å, 1 Li at 2.02 Å, 1 Mg at 2.09 Å, 1 Fe at 2.14 Å
O ×1 at 0.3375 0.2492 0.0560; neighbours 1 P at 1.54 Å, 1 Mn at 1.90 Å, 1 Li at 2.41 Å
O ×1 at 0.6783 0.7512 0.9515; neighbours 1 P at 1.51 Å, 1 Mg at 1.98 Å, 1 Li at 2.02 Å
O ×1 at 0.7295 0.5463 0.1660; neighbours 1 P at 1.58 Å, 1 Mn at 1.99 Å, 1 Mg at 2.14 Å, 1 Li at 2.15 Å
O ×1 at 0.7099 0.9542 0.1762; neighbours 1 P at 1.55 Å, 1 Mn at 1.94 Å, 1 Mg at 2.18 Å
O ×1 at 0.7313 0.2620 0.8880; neighbours 1 P at 1.52 Å, 1 Fe at 1.99 Å, 1 Li at 2.31 Å
O ×1 at 0.7688 0.2413 0.3808; neighbours 1 P at 1.54 Å, 1 Mn at 1.89 Å, 1 Li at 2.40 Å
O ×1 at 0.7906 0.5461 0.6770; neighbours 1 P at 1.56 Å, 1 Fe at 2.00 Å, 1 Mg at 2.17 Å
O ×1 at 0.7722 0.9583 0.6675; neighbours 1 P at 1.59 Å, 1 Fe at 2.01 Å, 1 Mg at 2.16 Å, 1 Li at 2.17 Å
O ×1 at 0.8133 0.7501 0.4518; neighbours 1 P at 1.51 Å, 1 Mg at 2.01 Å, 1 Li at 2.02 Å
Volume 274.5 Å³ per formula unit, formation energy -67.91 eV per formula unit

LiMgFe10O16
Space group R3m (No. 160), 84 atoms in the conventional cell
Cell: a = 5.931 Å, c = 28.804 Å
Li ×3 at 0.0000 0.0000 0.5025; neighbours 6 O at 2.10 Å
Mg ×3 at 0.3333 0.6667 0.3576; neighbours 4 O at 1.97 Å
Fe ×3 at 0.6667 0.3333 0.3364; neighbours 6 O at 2.00 Å
Fe ×9 at 0.3310 0.1655 0.4207; neighbours 6 O at 1.99–2.05 Å
Fe ×3 at 0.6667 0.3333 0.5256; neighbours 4 O at 1.87–1.91 Å
Fe ×3 at 0.3333 0.6667 0.4797; neighbours 4 O at 1.87–1.91 Å
Fe ×9 at 0.1648 0.3296 0.5844; neighbours 6 O at 1.99–2.05 Å
Fe ×3 at 0.6667 0.3333 0.6474; neighbours 4 O at 1.98–2.00 Å
O ×9 at 0.9701 0.4850 0.3801; neighbours 1 Mg at 1.97 Å, 3 Fe at 2.00–2.02 Å
O ×3 at 0.6667 0.3333 0.4594; neighbours 4 Fe at 1.91–2.05 Å
O ×9 at 0.1616 0.8384 0.4579; neighbours 3 Fe at 1.87–1.99 Å, 1 Li at 2.10 Å
O ×3 at 0.0000 0.0000 0.3835; neighbours 4 Fe at 2.00 Å
O ×9 at 0.3232 0.1616 0.5473; neighbours 3 Fe at 1.87–1.99 Å, 1 Li at 2.10 Å
O ×3 at 0.0000 0.0000 0.6220; neighbours 1 Mg at 1.99 Å, 3 Fe at 2.01 Å
O ×3 at 0.3333 0.6667 0.5460; neighbours 4 Fe at 1.91–2.05 Å
O ×9 at 0.4840 0.5160 0.6251; neighbours 4 Fe at 1.98–2.02 Å
Volume 292.5 Å³ per formula unit, formation energy -51.48 eV per formula unit